Y5Q2Bi (I4/mcm), Q = Ni, Pd and Pt (computed, machine-learned potential, ±1.2 kcal/mol per atom)

compound  a (Å)  c (Å)   volume per formula unit (Å³)  Q–Y distance (Å)  formation energy from the elements (kcal/mol)
Y5Ni2Bi   7.744  13.102  196.4                         2.86              -96
Y5Pd2Bi   7.755  13.579  204.2                         2.97              -142
Y5Pt2Bi   7.776  13.491  203.9                         2.93              -180

* * *

Crystal structure (±3 kJ/mol per atom)

### YBiO2F2
Space group P-4m2 (No. 115), 6 atoms in the conventional cell
Cell: a = 3.867 Å, c = 5.571 Å
Y ×1 at 0.0000 0.0000 0.5000
Bi ×1 at 0.5000 0.5000 0.0000
O ×2 at 0.0000 0.5000 0.2396
F ×2 at 0.0000 0.5000 0.7098
Volume 83.3 Å³ per formula unit, formation energy -1700 kJ/mol

* * *

MgZnBi2TiO6 polymorphs (±7 kJ/mol)

A) Cm, 150.0 Å³ per formula unit, relative energy 0.0 kJ/mol; a = 21.298 Å, b = 3.783 Å, c = 3.783 Å, β = 100.2 °
   Mg: 5 O at 2.05 Å
   Ti: 5 O at 1.69–1.98 Å
   Zn: 5 O at 2.05–2.09 Å
   Bi: 4 O at 2.22–2.77 Å
   O: 0 to 2 Zn at 2.05–2.09 Å, 0 to 4 Bi at 2.22–2.77 Å, 0 to 2 Ti at 1.69–1.98 Å, 0 to 2 Mg at 2.05 Å
B) Cm, 161.6 Å³ per formula unit, relative energy 10.9 kJ/mol; a = 13.435 Å, b = 3.311 Å, c = 7.498 Å, β = 104.2 °
   Mg: 5 O at 1.98–2.17 Å
   Ti: 5 O at 1.79–2.02 Å
   Zn: 4 O at 1.95–2.06 Å
   Bi: 2 to 5 O at 2.18–2.46 Å
   O: 0 to 2 Mg at 1.98–2.17 Å, 0 to 2 Bi at 2.18–2.46 Å, 0 to 2 Zn at 1.95–2.06 Å, 0 to 2 Ti at 1.79–2.02 Å
C) P1, 173.9 Å³ per formula unit, relative energy 43.3 kJ/mol; a = 3.344 Å, b = 5.092 Å, c = 10.424 Å, α = 98.8 °, β = 97.3 °, γ = 90.0 °
   Mg: 5 O at 1.98–2.15 Å
   Ti: 5 O at 1.77–2.11 Å
   Zn: 4 O at 1.90–2.10 Å
   Bi: 2 to 6 O at 2.12–2.73 Å
   O: 0 to 2 Mg at 1.98–2.15 Å, 0 to 2 Ti at 1.77–2.11 Å, 0 to 2 Bi at 2.12–2.73 Å, 0 to 2 Zn at 1.90–2.10 Å